Crystal structures (calculated, machine-learned potential, ±3 kJ/mol per atom)

SrBeEu2O5
Space group Pna2_1 (No. 33), 36 atoms in the conventional cell
Cell: a = 9.406 Å, b = 6.444 Å, c = 7.128 Å
Sr ×4 at 0.6746 0.0825 0.9810; neighbours 9 O at 2.49–2.81 Å
Eu ×4 at 0.5224 0.5953 0.7469; neighbours 8 O at 2.29–2.87 Å
Eu ×4 at 0.1734 0.4278 0.5272; neighbours 9 O at 2.39–2.80 Å
Be ×4 at 0.3986 0.1921 0.7491; neighbours 4 O at 1.60–1.69 Å
O ×4 at 0.9903 0.5229 0.7499; neighbours 1 Be at 1.63 Å, 3 Eu at 2.42–2.53 Å, 2 Sr at 2.49 Å
O ×4 at 0.0710 0.8173 0.0568; neighbours 1 Be at 1.62 Å, 4 Eu at 2.33–2.80 Å, 1 Sr at 2.81 Å
O ×4 at 0.5672 0.6941 0.4435; neighbours 1 Be at 1.60 Å, 3 Eu at 2.29–2.70 Å, 2 Sr at 2.55–2.70 Å
O ×4 at 0.2237 0.1338 0.7496; neighbours 1 Be at 1.69 Å, 3 Eu at 2.40–2.57 Å, 2 Sr at 2.51–2.55 Å
O ×4 at 0.2786 0.6625 0.7459; neighbours 4 Eu at 2.33–2.87 Å, 2 Sr at 2.50–2.54 Å
Volume 108.0 Å³ per formula unit, formation energy -2855 kJ/mol

---

BeF2
Space group P6_222 (No. 180), 9 atoms in the conventional cell
Cell: a = 4.844 Å, c = 5.308 Å
Be ×3 at 0.0000 0.5000 0.6667; neighbours 4 F at 1.54 Å
F ×6 at 0.7908 0.5816 0.5000; neighbours 2 Be at 1.54 Å
Volume 36.0 Å³ per formula unit, formation energy -1032 kJ/mol

---

BeF2
Space group Cmmm (No. 65), 6 atoms in the conventional cell
Cell: a = 5.271 Å, b = 5.642 Å, c = 2.370 Å
Be ×2 at 0.5000 0.5000 0.0000; neighbours 4 F at 1.60 Å
F ×4 at 0.2951 0.5000 0.5000; neighbours 2 Be at 1.60 Å
Volume 35.2 Å³ per formula unit, formation energy -895 kJ/mol

---

BeF2
Space group P2_1/c (No. 14), 48 atoms in the conventional cell
Cell: a = 6.575 Å, b = 11.703 Å, c = 7.557 Å, β = 111.48 °
Be ×4 at 0.5231 0.6503 0.8456; neighbours 4 F at 1.55–1.57 Å
Be ×4 at 0.3794 0.5793 0.1242; neighbours 4 F at 1.53–1.55 Å
Be ×4 at 0.2304 0.6005 0.4392; neighbours 4 F at 1.53–1.56 Å
Be ×4 at 0.7769 0.6305 0.4168; neighbours 4 F at 1.53–1.56 Å
F ×4 at 0.3404 0.6380 0.9317; neighbours 2 Be at 1.54–1.57 Å
F ×4 at 0.4087 0.6480 0.6246; neighbours 2 Be at 1.56 Å
F ×4 at 0.2758 0.6342 0.2575; neighbours 2 Be at 1.55 Å
F ×4 at 0.0104 0.6517 0.4261; neighbours 2 Be at 1.53 Å
F ×4 at 0.3177 0.4527 0.0993; neighbours 2 Be at 1.53–1.55 Å
F ×4 at 0.7790 0.5330 0.5581; neighbours 2 Be at 1.56 Å
F ×4 at 0.3309 0.2447 0.0628; neighbours 2 Be at 1.55 Å
F ×4 at 0.6321 0.5828 0.2231; neighbours 2 Be at 1.53–1.55 Å
Volume 33.8 Å³ per formula unit, formation energy -1023 kJ/mol

Crystal structures (±0.05 eV/atom)

### BeF2
Space group P1 (No. 1), 9 atoms in the conventional cell
Cell: a = 2.805 Å, b = 4.659 Å, c = 7.166 Å, α = 76.93 °, β = 89.66 °, γ = 72.53 °
Be ×1 at 0.4850 0.4093 0.7679; neighbours 4 F at 1.55–1.59 Å
Be ×1 at 0.4370 0.9999 0.5000; neighbours 4 F at 1.57 Å
Be ×1 at 0.9035 0.5907 0.2321; neighbours 4 F at 1.55–1.59 Å
F ×1 at 0.3704 0.6614 0.1275; neighbours 2 Be at 1.59 Å
F ×1 at 0.5705 0.2260 0.6086; neighbours 2 Be at 1.55–1.57 Å
F ×1 at 0.0903 0.2394 0.3261; neighbours 2 Be at 1.55–1.57 Å
F ×1 at 0.8002 0.7740 0.3914; neighbours 2 Be at 1.55–1.57 Å
F ×1 at 0.3237 0.7606 0.6739; neighbours 2 Be at 1.55–1.57 Å
F ×1 at 0.0195 0.3386 0.8726; neighbours 2 Be at 1.58 Å
Volume 28.9 Å³ per formula unit, formation energy −3.450 eV/atom

---

### K2Be2NiH6F8
Space group P2_1 (No. 4), 38 atoms in the conventional cell
Cell: a = 6.806 Å, b = 12.244 Å, c = 7.237 Å, β = 117.97 °
K ×2 at 0.1819 0.3986 0.8420; neighbours 5 F at 2.53–2.76 Å, 1 H at 2.84 Å
K ×2 at 0.7534 0.6549 0.6815; neighbours 7 F at 2.61–3.23 Å, 1 H at 2.92 Å
Be ×2 at 0.1420 0.6775 0.5568; neighbours 4 F at 1.48–1.64 Å
Be ×2 at 0.7697 0.3534 0.9203; neighbours 4 F at 1.48–1.71 Å
Ni ×2 at 0.2937 0.4990 0.3255; neighbours 4 H at 1.43–1.68 Å, 1 F at 1.98 Å
H ×2 at 0.0678 0.4629 0.3490; neighbours 1 Ni at 1.68 Å
H ×2 at 0.4858 0.5318 0.2997; neighbours 1 Ni at 1.46 Å, 1 K at 2.92 Å
H ×2 at 0.3224 0.7234 0.3258; neighbours 1 F at 0.99 Å
H ×2 at 0.6331 0.2924 0.1607
H ×2 at 0.1217 0.4082 0.3353; neighbours 1 Ni at 1.64 Å
H ×2 at 0.3809 0.4005 0.2855; neighbours 1 Ni at 1.43 Å, 1 K at 2.84 Å
F ×2 at 0.2219 0.6467 0.3874; neighbours 1 Be at 1.60 Å, 1 Ni at 1.98 Å, 1 K at 3.23 Å
F ×2 at 0.6279 0.3592 0.0390; neighbours 1 Be at 1.57 Å, 1 K at 2.72 Å
F ×2 at 0.0912 0.5770 0.6413; neighbours 1 Be at 1.49 Å, 2 K at 2.53–2.63 Å
F ×2 at 0.8055 0.4614 0.8491; neighbours 1 Be at 1.48 Å, 2 K at 2.61–2.70 Å
F ×2 at 0.4069 0.7809 0.2972; neighbours 1 H at 0.99 Å, 1 Be at 1.71 Å, 1 K at 3.09 Å
F ×2 at 0.6251 0.2308 0.2627; neighbours 1 Be at 1.64 Å, 1 K at 2.94 Å
F ×2 at 0.9650 0.7621 0.4765; neighbours 1 Be at 1.48 Å, 2 K at 2.64–2.83 Å
F ×2 at 0.9675 0.2801 0.0184; neighbours 1 Be at 1.49 Å, 2 K at 2.61–2.76 Å
Volume 266.3 Å³ per formula unit, formation energy −1.999 eV/atom